Relaxed crystal structures (computed, ±3 kJ/mol per atom)

Sr5Ca3MnFe7O20
Space group P1 (No. 1), 144 atoms in the conventional cell
Cell: a = 10.908 Å, b = 11.191 Å, c = 17.140 Å, α = 70.98 °, β = 71.55 °, γ = 89.91 °
Sr: neighbours 9 O at 2.37–3.32 Å
Ca: neighbours 8 O at 2.29–3.14 Å
Mn: neighbours 4 O at 1.84–2.08 Å
Fe: neighbours 4 to 6 O at 1.82–2.26 Å
O: neighbours 0 to 2 Fe at 1.82–2.26 Å, 0 to 4 Ca at 2.29–3.14 Å, 0 to 4 Sr at 2.37–3.32 Å, 0 to 2 Mn at 1.84–2.08 Å
Volume 466.1 Å³ per formula unit, formation energy −8530 kJ/mol

Mg14HfBO15
Space group Pm (No. 6), 31 atoms in the conventional cell
Cell: a = 4.201 Å, b = 8.629 Å, c = 8.481 Å, β = 90.47 °
Hf ×1 at 0.9933 0.5000 0.5026; neighbours 6 O at 2.10–2.14 Å
Mg ×1 at 0.9950 0.5000 0.9970; neighbours 6 O at 1.95–2.15 Å
Mg ×1 at 0.9897 0.0000 0.4918; neighbours 5 O at 1.96–2.17 Å
Mg ×2 at 0.4954 0.7529 0.9999; neighbours 6 O at 2.11–2.28 Å
Mg ×2 at 0.4930 0.7638 0.4981; neighbours 6 O at 2.04–2.28 Å
Mg ×1 at 0.4772 0.0000 0.2331; neighbours 4 O at 2.09–2.20 Å
Mg ×1 at 0.4931 0.5000 0.2374; neighbours 6 O at 2.02–2.24 Å
Mg ×1 at 0.4985 0.0000 0.7533; neighbours 6 O at 2.11–2.31 Å
Mg ×1 at 0.4945 0.5000 0.7613; neighbours 6 O at 2.01–2.20 Å
Mg ×2 at 0.9931 0.7518 0.2380; neighbours 5 O at 2.03–2.20 Å
Mg ×2 at 0.9958 0.7688 0.7640; neighbours 6 O at 2.02–2.32 Å
B ×1 at 0.0046 0.0000 0.0512; neighbours 1 O at 1.38 Å
O ×1 at 0.9935 0.5000 0.2505; neighbours 5 Mg at 2.10–2.18 Å, 1 Hf at 2.14 Å
O ×1 at 0.9968 0.0000 0.7232; neighbours 5 Mg at 1.96–2.12 Å
O ×1 at 0.9938 0.5000 0.7505; neighbours 5 Mg at 2.09–2.32 Å, 1 Hf at 2.10 Å
O ×2 at 0.4919 0.7468 0.2480; neighbours 6 Mg at 2.10–2.19 Å
O ×2 at 0.4951 0.7538 0.7512; neighbours 6 Mg at 2.11–2.19 Å
O ×1 at 0.6871 0.0000 0.0102; neighbours 1 B at 1.38 Å, 4 Mg at 2.09–2.31 Å
O ×1 at 0.4950 0.5000 0.9988; neighbours 6 Mg at 2.01–2.18 Å
O ×1 at 0.4888 0.0000 0.4929; neighbours 6 Mg at 2.04–2.21 Å
O ×1 at 0.4933 0.5000 0.5017; neighbours 2 Hf at 2.10 Å, 4 Mg at 2.20–2.28 Å
O ×2 at 0.9954 0.7264 0.0002; neighbours 5 Mg at 1.95–2.11 Å
O ×2 at 0.9931 0.7481 0.4979; neighbours 5 Mg at 2.10–2.26 Å, 1 Hf at 2.14 Å
Volume 307.5 Å³ per formula unit, formation energy −8132 kJ/mol